Relaxed crystal structures (computed, machine-learned potential, ±0.05 eV/atom)

NaUBO5
Space group Pbcm (No. 57), 32 atoms in the conventional cell
Cell: a = 5.794 Å, b = 10.591 Å, c = 6.841 Å
Na ×4 at 0.1048 0.7500 0.0000; neighbours 6 O at 2.36–2.80 Å
U ×4 at 0.3998 0.4339 0.7500; neighbours 7 O at 1.81–2.41 Å
B ×4 at 0.7039 0.6487 0.7500; neighbours 3 O at 1.36–1.38 Å
O ×8 at 0.3678 0.4119 0.0825; neighbours 1 B at 1.38 Å, 2 U at 2.29–2.41 Å
O ×4 at 0.6474 0.3270 0.7500; neighbours 1 U at 1.83 Å, 2 Na at 2.38 Å
O ×4 at 0.1580 0.9576 0.2500; neighbours 1 U at 1.81 Å, 2 Na at 2.80 Å
O ×4 at 0.1764 0.2593 0.7500; neighbours 1 B at 1.36 Å, 1 U at 2.26 Å, 2 Na at 2.36 Å
Volume 104.9 Å³ per formula unit, formation energy -2.964 eV/atom

LaAlSi
Space group I4_1md (No. 109), 12 atoms in the conventional cell
Cell: a = 4.296 Å, c = 14.606 Å
La ×4 at 0.5000 0.5000 0.3750; neighbours 6 Si at 3.25–3.27 Å, 6 Al at 3.25–3.27 Å, 8 La at 4.24–4.30 Å
Al ×4 at 0.5000 0.0000 0.0417; neighbours 3 Si at 2.43–2.47 Å, 6 La at 3.25–3.27 Å
Si ×4 at 0.0000 0.0000 0.4583; neighbours 3 Al at 2.43–2.47 Å, 6 La at 3.25–3.27 Å
Volume 67.4 Å³ per formula unit, formation energy -0.747 eV/atom

K6Al32O51
Space group Cm (No. 8), 178 atoms in the conventional cell
Cell: a = 9.718 Å, b = 16.815 Å, c = 11.908 Å, β = 107.09 °
K ×2 at 0.7054 0.5000 0.5117; neighbours 7 O at 2.43–3.32 Å
K ×4 at 0.8176 0.6827 0.4849; neighbours 7 O at 2.65–3.34 Å
K ×4 at 0.0970 0.6049 0.4655; neighbours 5 O at 2.42–2.90 Å
K ×2 at 0.3757 0.5000 0.4831; neighbours 8 O at 2.68–3.50 Å
Al ×2 at 0.5023 0.5000 0.0027; neighbours 6 O at 1.87–1.91 Å
Al ×2 at 0.5948 0.5000 0.7946; neighbours 6 O at 1.84–1.99 Å
Al ×4 at 0.8425 0.7512 0.7888; neighbours 6 O at 1.82–2.05 Å
Al ×4 at 0.8422 0.5835 0.7988; neighbours 6 O at 1.79–2.01 Å
Al ×4 at 0.0027 0.6667 0.0024; neighbours 6 O at 1.87–1.92 Å
Al ×4 at 0.8531 0.8335 0.0507; neighbours 4 O at 1.79–1.83 Å
Al ×4 at 0.9568 0.8339 0.3463; neighbours 4 O at 1.74 Å
Al ×4 at 0.0467 0.8341 0.6516; neighbours 4 O at 1.74–1.78 Å
Al ×4 at 0.1492 0.8332 0.9502; neighbours 4 O at 1.77–1.81 Å
Al ×4 at 0.6700 0.5832 0.2187; neighbours 6 O at 1.72–2.15 Å
Al ×4 at 0.9084 0.6659 0.2120; neighbours 6 O at 1.73–2.06 Å
Al ×4 at 0.0938 0.6670 0.7915; neighbours 6 O at 1.82–2.02 Å
Al ×2 at 0.8555 0.5000 0.0623; neighbours 4 O at 1.78–1.85 Å
Al ×2 at 0.1506 0.5000 0.9509; neighbours 4 O at 1.78–1.81 Å
Al ×2 at 0.0384 0.5000 0.6650; neighbours 4 O at 1.65–1.78 Å
Al ×4 at 0.1599 0.7512 0.2064; neighbours 6 O at 1.80–2.01 Å
Al ×4 at 0.1598 0.5805 0.2141; neighbours 6 O at 1.76–2.11 Å
Al ×4 at 0.3426 0.5840 0.7903; neighbours 6 O at 1.82–2.02 Å
Al ×2 at 0.4079 0.5000 0.2053; neighbours 6 O at 1.82–1.99 Å
O ×4 at 0.8959 0.8336 0.7081; neighbours 3 Al at 1.78–1.86 Å
O ×4 at 0.6499 0.5813 0.7139; neighbours 3 Al at 1.77–1.85 Å, 2 K at 2.95–3.50 Å
O ×4 at 0.0427 0.9216 0.9005; neighbours 4 Al at 1.81–2.00 Å
O ×4 at 0.8088 0.6665 0.9016; neighbours 4 Al at 1.81–2.05 Å
O ×2 at 0.7930 0.5000 0.8995; neighbours 4 Al at 1.85–1.99 Å
O ×2 at 0.5993 0.5000 0.2823; neighbours 3 Al at 1.82 Å, 1 K at 2.62 Å
O ×4 at 0.7037 0.6688 0.1061; neighbours 4 Al at 1.77–2.06 Å
O ×4 at 0.8996 0.6657 0.7203; neighbours 3 Al at 1.82–1.84 Å, 1 K at 2.69 Å
O ×4 at 0.0057 0.8385 0.4995; neighbours 2 Al at 1.74 Å, 4 K at 2.98–3.32 Å
O ×4 at 0.9569 0.9218 0.0978; neighbours 4 Al at 1.79–2.15 Å
O ×4 at 0.8526 0.7511 0.2871; neighbours 3 Al at 1.74–1.85 Å, 1 K at 2.73 Å
O ×4 at 0.0430 0.7451 0.8989; neighbours 4 Al at 1.81–2.01 Å
O ×2 at 0.8973 0.5000 0.7295; neighbours 3 Al at 1.76–1.79 Å, 1 K at 2.71 Å
O ×2 at 0.6924 0.5000 0.1026; neighbours 4 Al at 1.78–2.02 Å
O ×4 at 0.8503 0.5946 0.2925; neighbours 2 Al at 1.72 Å, 2 K at 2.67–2.82 Å
O ×4 at 0.0456 0.5894 0.9038; neighbours 4 Al at 1.81–2.02 Å
O ×4 at 0.1487 0.7487 0.7109; neighbours 3 Al at 1.77–1.84 Å
O ×4 at 0.9579 0.7452 0.0975; neighbours 4 Al at 1.79–2.06 Å
O ×4 at 0.1037 0.8322 0.2883; neighbours 3 Al at 1.76–1.86 Å, 1 K at 2.65 Å
O ×2 at 0.9592 0.5000 0.5216; neighbours 1 Al at 1.65 Å, 5 K at 2.42–3.34 Å
O ×4 at 0.1040 0.6687 0.2784; neighbours 3 Al at 1.80–1.83 Å, 1 K at 2.49 Å
O ×4 at 0.2971 0.6677 0.8901; neighbours 4 Al at 1.83–1.98 Å
O ×4 at 0.1502 0.5845 0.7164; neighbours 3 Al at 1.78–1.82 Å, 1 K at 2.90 Å
O ×4 at 0.9604 0.5887 0.1009; neighbours 4 Al at 1.79–2.02 Å
O ×4 at 0.1938 0.6674 0.0972; neighbours 4 Al at 1.79–2.11 Å
O ×2 at 0.3096 0.5000 0.9008; neighbours 4 Al at 1.81–2.02 Å
O ×2 at 0.1287 0.5000 0.2975; neighbours 2 Al at 1.76 Å, 3 K at 2.74 Å
O ×2 at 0.4007 0.5000 0.7180; neighbours 3 Al at 1.83 Å, 1 K at 2.74 Å
O ×2 at 0.2083 0.5000 0.1074; neighbours 4 Al at 1.78–2.01 Å
O ×4 at 0.3562 0.5822 0.2861; neighbours 3 Al at 1.75–1.85 Å, 1 K at 2.68 Å
Volume 930.0 Å³ per formula unit, formation energy -3.299 eV/atom

ScPd2Cu
Space group Fm-3m (No. 225), 16 atoms in the conventional cell
Cell: a = 6.221 Å
Sc ×4 at 0.0000 0.0000 0.0000; neighbours 8 Pd at 2.69 Å, 6 Cu at 3.11 Å
Cu ×4 at 0.0000 0.5000 0.0000; neighbours 8 Pd at 2.69 Å, 6 Sc at 3.11 Å
Pd ×8 at 0.7500 0.2500 0.7500; neighbours 4 Cu at 2.69 Å, 4 Sc at 2.69 Å, 6 Pd at 3.11 Å
Volume 60.2 Å³ per formula unit, formation energy -0.675 eV/atom

* * *

LiFeSiO4
Space group P2_1/c (No. 14), 84 atoms in the conventional cell
Cell: a = 8.696 Å, b = 7.970 Å, c = 17.196 Å, β = 120.25 °
Li ×4 at 0.2813 0.9964 0.4471
Li ×4 at 0.8824 0.0275 0.0841
Li ×4 at 0.4972 0.8383 0.7497
Fe ×4 at 0.8544 0.6599 0.9082
Fe ×4 at 0.1845 0.8271 0.2691
Fe ×4 at 0.4813 0.6559 0.5798
Si ×4 at 0.8540 0.2574 0.9090
Si ×4 at 0.1851 0.2129 0.2681
Si ×4 at 0.4567 0.2693 0.5687
O ×4 at 0.0863 0.5562 0.1035
O ×4 at 0.0868 0.8689 0.1459
O ×4 at 0.4356 0.7951 0.4809
O ×4 at 0.2399 0.0375 0.3248
O ×4 at 0.2743 0.3604 0.3429
O ×4 at 0.7320 0.7769 0.7986
O ×4 at 0.9463 0.2083 0.0149
O ×4 at 0.5933 0.2820 0.6767
O ×4 at 0.3677 0.4523 0.5297
O ×4 at 0.9711 0.2230 0.2025
O ×4 at 0.6379 0.2495 0.8650
O ×4 at 0.2988 0.1357 0.5449
Volume 85.8 Å³ per formula unit, formation energy -2.440 eV/atom

ZrCrTc2
Space group Fm-3m (No. 225), 16 atoms in the conventional cell
Cell: a = 6.239 Å
Zr ×4 at 0.5000 0.0000 0.5000
Cr ×4 at 0.5000 0.5000 0.5000
Tc ×8 at 0.2500 0.7500 0.2500
Volume 60.7 Å³ per formula unit, formation energy -0.117 eV/atom
Same arrangement of atoms: NbFe2Al, TiAu2Al, LiSc2Ru, Mg2AgHg

Pb4HAsCl4O4
Space group P2_1/c (No. 14), 56 atoms in the conventional cell
Cell: a = 13.618 Å, b = 7.818 Å, c = 10.723 Å, β = 102.75 °
As ×4 at 0.2006 0.4513 0.6545
H ×4 at 0.7960 0.2479 0.6910
Pb ×4 at 0.4156 0.2784 0.1327
Pb ×4 at 0.1880 0.4035 0.3495
Pb ×4 at 0.9452 0.2575 0.5173
Pb ×4 at 0.6645 0.2544 0.4424
Cl ×4 at 0.7860 0.9434 0.4427
Cl ×4 at 0.9980 0.5620 0.2250
Cl ×4 at 0.5829 0.0600 0.1544
Cl ×4 at 0.4084 0.4007 0.8726
O ×4 at 0.3013 0.4390 0.5672
O ×4 at 0.1019 0.4449 0.5127
O ×4 at 0.2044 0.6764 0.6607
O ×4 at 0.7972 0.3048 0.6086
Volume 278.4 Å³ per formula unit, formation energy -1.288 eV/atom

KPbBP2O8
Space group Cc (No. 9), 52 atoms in the conventional cell
Cell: a = 9.910 Å, b = 10.081 Å, c = 8.466 Å, β = 123.05 °
K ×4 at 0.1981 0.4204 0.2611
B ×4 at 0.1231 0.8525 0.4969
P ×4 at 0.0513 0.0683 0.2577
P ×4 at 0.9521 0.6555 0.2478
Pb ×4 at 0.7852 0.3023 0.2271
O ×4 at 0.1445 0.1812 0.3920
O ×4 at 0.3725 0.5787 0.1711
O ×4 at 0.9498 0.5137 0.2989
O ×4 at 0.0548 0.6788 0.1684
O ×4 at 0.6198 0.4298 0.3490
O ×4 at 0.5888 0.5553 0.1016
O ×4 at 0.0051 0.7461 0.4237
O ×4 at 0.7795 0.7120 0.1046
Volume 177.2 Å³ per formula unit, formation energy -2.448 eV/atom

Ce2Pd2Cd
Space group P4/mbm (No. 127), 10 atoms in the conventional cell
Cell: a = 7.764 Å, c = 3.876 Å
Ce ×4 at 0.1740 0.6740 0.5000
Cd ×2 at 0.5000 0.5000 0.0000
Pd ×4 at 0.1285 0.3715 0.0000
Volume 116.8 Å³ per formula unit, formation energy -0.768 eV/atom
Same arrangement of atoms: MgEr2Ni2, Nd2Ni2In, Pr2Ni2In, Ho2Ni2Sn

ZnFe8O12
Space group P3m1 (No. 156), 126 atoms in the conventional cell
Cell: a = 5.932 Å, c = 43.560 Å
Zn: neighbours 4 O at 1.96–1.98 Å
Fe: neighbours 4 to 6 O at 1.89–2.07 Å
O: neighbours 0 to 1 Zn at 1.96–1.98 Å, 3 to 4 Fe at 1.89–2.07 Å
Volume 221.3 Å³ per formula unit, formation energy -1.700 eV/atom